Relaxed crystal structure (calculated, ±1.2 kcal/mol per atom)

Ho2NiGe6
Space group Amm2 (No. 38), 18 atoms in the conventional cell
Cell: a = 4.005 Å, b = 3.950 Å, c = 21.134 Å
Ho ×2 at 0.0000 0.0000 0.3383; neighbours 10 Ge at 3.01–3.31 Å, 4 Ni at 3.06 Å, 6 Ho at 3.95–4.01 Å
Ho ×2 at 0.0000 0.0000 0.0035; neighbours 10 Ge at 2.94–3.14 Å, 6 Ho at 3.95–4.01 Å
Ni ×2 at 0.5000 0.5000 0.2814; neighbours 5 Ge at 2.28–2.34 Å, 4 Ho at 3.06 Å
Ge ×2 at 0.0000 0.5000 0.2243; neighbours 2 Ni at 2.34 Å, 5 Ge at 2.47–2.81 Å, 2 Ho at 3.11 Å
Ge ×2 at 0.5000 0.0000 0.2237; neighbours 2 Ni at 2.32 Å, 5 Ge at 2.48–2.81 Å, 2 Ho at 3.14 Å
Ge ×2 at 0.5000 0.0000 0.1065; neighbours 5 Ge at 2.48–2.81 Å, 2 Ho at 2.96 Å
Ge ×2 at 0.0000 0.5000 0.1076; neighbours 5 Ge at 2.47–2.81 Å, 2 Ho at 2.96 Å
Ge ×2 at 0.5000 0.0000 0.4631; neighbours 2 Ge at 2.52 Å, 6 Ho at 2.94–3.31 Å
Ge ×2 at 0.5000 0.5000 0.3893; neighbours 1 Ni at 2.28 Å, 2 Ge at 2.52 Å, 6 Ho at 3.01–3.14 Å
Volume 167.2 Å³ per formula unit, formation energy -119 kcal/mol

* * *

Relaxed crystal structures (±0.05 eV per atom)

Ho2Ge2O5
Space group P4/mmm (No. 123), 9 atoms in the conventional cell
Cell: a = 4.005 Å, c = 6.687 Å
Ho ×1 at 0.5000 0.5000 0.0000
Ho ×1 at 0.5000 0.5000 0.5000
Ge ×2 at 0.0000 0.0000 0.2170
O ×4 at 0.0000 0.5000 0.2256
O ×1 at 0.0000 0.0000 0.5000
Volume 107.2 Å³ per formula unit, formation energy −19.67 eV per formula unit
Same arrangement of atoms: Ga2U2O5

Ho2Ge2O7
Space group C2/m (No. 12), 22 atoms in the conventional cell
Cell: a = 6.983 Å, b = 9.085 Å, c = 4.922 Å, β = 101.93 °
Ho ×4 at 0.0000 0.6947 0.5000
Ge ×4 at 0.7287 0.5000 0.9112
O ×8 at 0.7405 0.3418 0.7142
O ×4 at 0.8973 0.5000 0.2251
O ×2 at 0.5000 0.5000 0.0000
Volume 152.7 Å³ per formula unit, formation energy −32.54 eV per formula unit

HoGeO3
Space group Pm-3m (No. 221), 5 atoms in the conventional cell
Cell: a = 3.795 Å
Ho ×1 at 0.0000 0.0000 0.0000
Ge ×1 at 0.5000 0.5000 0.5000
O ×3 at 0.5000 0.5000 0.0000
Volume 54.7 Å³ per formula unit, formation energy −11.73 eV per formula unit
Same arrangement of atoms: AcAlO3, RbAgBr3, RbTbO3, BaTaO3

Ho3Os4Ge13
Space group Pm-3n (No. 223), 40 atoms in the conventional cell
Cell: a = 8.955 Å
Ho ×6 at 0.5000 0.0000 0.2500
Ge ×2 at 0.0000 0.0000 0.0000
Ge ×24 at 0.2980 0.8558 0.0000
Os ×8 at 0.2500 0.7500 0.2500
Volume 359.1 Å³ per formula unit, formation energy −7.32 eV per formula unit
Same arrangement of atoms: Ce3Ir4Ge13, Ho3Os4Si13, Nd3Rh4Ge13, Er3Co4Ge13

Ho5Os4Ge10
Space group P4/mbm (No. 127), 38 atoms in the conventional cell
Cell: a = 12.937 Å, c = 4.267 Å
Ho ×2 at 0.0000 0.0000 0.0000
Ho ×4 at 0.1723 0.6723 0.5000
Ho ×4 at 0.3832 0.8832 0.5000
Ge ×4 at 0.0673 0.5673 0.0000
Ge ×8 at 0.1644 0.1984 0.0000
Ge ×8 at 0.1582 0.0067 0.5000
Os ×8 at 0.2470 0.0186 0.0000
Volume 357.1 Å³ per formula unit, formation energy −11.59 eV per formula unit
Same arrangement of atoms: Y5Ir4Si10, Er5Ir4Si10, Y5Co4Ge10, Lu5Co4Ge10

HoPdGe2
Space group Cmcm (No. 63), 16 atoms in the conventional cell
Cell: a = 3.978 Å, b = 18.284 Å, c = 4.127 Å
Ho ×4 at 0.5000 0.8995 0.2500
Ge ×4 at 0.5000 0.5360 0.2500
Ge ×4 at 0.0000 0.7524 0.2500
Pd ×4 at 0.5000 0.6669 0.2500
Volume 75.0 Å³ per formula unit, formation energy −3.17 eV per formula unit